Relaxed crystal structures (computed, machine-learned potential, ±0.7 kcal/mol per atom)

RbHoW2O8
Space group C2/c (No. 15), 48 atoms in the conventional cell
Cell: a = 10.613 Å, b = 10.379 Å, c = 7.514 Å, β = 130.41 °
Rb ×4 at 0.5000 0.6976 0.7500; neighbours 12 O at 2.83–3.33 Å
Ho ×4 at 0.5000 0.2717 0.7500; neighbours 8 O at 2.26–2.69 Å
W ×8 at 0.3047 0.0017 0.7678; neighbours 6 O at 1.78–2.28 Å
O ×8 at 0.3118 0.9276 0.5608; neighbours 2 W at 1.78–2.28 Å, 2 Rb at 2.83 Å
O ×8 at 0.7750 0.1589 0.8727; neighbours 1 W at 1.83 Å, 2 Ho at 2.34–2.69 Å, 1 Rb at 3.09 Å
O ×8 at 0.5231 0.1087 0.9695; neighbours 2 W at 1.97–2.08 Å, 1 Ho at 2.26 Å, 1 Rb at 3.04 Å
O ×8 at 0.1278 0.9203 0.6931; neighbours 1 W at 1.79 Å, 1 Ho at 2.27 Å, 2 Rb at 2.93–3.33 Å
Volume 157.6 Å³ per formula unit, formation energy -757 kcal/mol

Ho3ReO8
Space group P2_1/c (No. 14), 48 atoms in the conventional cell
Cell: a = 7.155 Å, b = 5.958 Å, c = 14.286 Å, β = 111.48 °
Ho ×4 at 0.6591 0.2020 0.9452; neighbours 8 O at 2.17–2.53 Å
Ho ×4 at 0.4041 0.7447 0.7986; neighbours 9 O at 2.28–3.13 Å
Ho ×4 at 0.8930 0.6894 0.8320; neighbours 9 O at 2.22–3.04 Å
Re ×4 at 0.1777 0.2458 0.9111; neighbours 6 O at 1.79–1.97 Å
O ×4 at 0.0220 0.3033 0.9816; neighbours 1 Re at 1.79 Å, 3 Ho at 2.51–3.04 Å
O ×4 at 0.1206 0.9460 0.9113; neighbours 1 Re at 1.83 Å, 2 Ho at 2.22–2.26 Å
O ×4 at 0.5837 0.8065 0.9789; neighbours 1 Re at 1.88 Å, 3 Ho at 2.36–2.50 Å
O ×4 at 0.2529 0.5461 0.9046; neighbours 1 Re at 1.88 Å, 3 Ho at 2.46–2.55 Å
O ×4 at 0.3331 0.1465 0.8300; neighbours 1 Re at 1.97 Å, 4 Ho at 2.30–3.13 Å
O ×4 at 0.6477 0.4749 0.8429; neighbours 4 Ho at 2.17–2.36 Å
O ×4 at 0.6890 0.9746 0.8270; neighbours 4 Ho at 2.22–2.36 Å
O ×4 at 0.0345 0.7989 0.7139; neighbours 1 Re at 1.90 Å, 3 Ho at 2.35–2.52 Å
Volume 141.7 Å³ per formula unit, formation energy -860 kcal/mol

Ho3ReO7
Space group C222_1 (No. 20), 44 atoms in the conventional cell
Cell: a = 7.382 Å, b = 10.410 Å, c = 7.365 Å
Ho ×4 at 0.9715 0.0000 0.0000; neighbours 8 O at 2.30–2.88 Å
Ho ×8 at 0.2322 0.2675 0.2552; neighbours 7 O at 2.20–2.37 Å
Re ×4 at 0.4983 0.0000 0.0000; neighbours 6 O at 1.91–2.00 Å
O ×8 at 0.6841 0.1281 0.4647; neighbours 1 Re at 1.91 Å, 3 Ho at 2.26–2.88 Å
O ×4 at 0.0000 0.4247 0.2500; neighbours 2 Re at 2.00 Å, 2 Ho at 2.37 Å
O ×4 at 0.0000 0.8699 0.2500; neighbours 4 Ho at 2.25–2.30 Å
O ×8 at 0.2961 0.8775 0.5253; neighbours 1 Re at 1.99 Å, 3 Ho at 2.26–2.37 Å
O ×4 at 0.0000 0.1354 0.2500; neighbours 4 Ho at 2.20–2.33 Å
Volume 141.5 Å³ per formula unit, formation energy -814 kcal/mol

HoRhO3
Space group R3 (No. 146), 15 atoms in the conventional cell
Cell: a = 5.234 Å, c = 7.664 Å
Ho ×3 at 0.0000 0.0000 0.0829; neighbours 9 O at 2.30–3.17 Å
Rh ×3 at 0.0000 0.0000 0.4881; neighbours 6 O at 2.03 Å
O ×9 at 0.9105 0.2592 0.6429; neighbours 2 Rh at 2.03 Å, 3 Ho at 2.30–3.17 Å
Volume 60.6 Å³ per formula unit, formation energy -247 kcal/mol


Relaxed crystal structure (±3 kJ/mol per atom)

Sr3HoRhO6
Space group R-3c (No. 167), 66 atoms in the conventional cell
Cell: a = 9.714 Å, c = 11.285 Å
Sr ×18 at 0.0366 0.7033 0.5833
Ho ×6 at 0.0000 0.0000 0.7500
Rh ×6 at 0.0000 0.0000 0.5000
O ×36 at 0.1791 0.0227 0.6126
Volume 153.7 Å³ per formula unit, formation energy −3067 kJ/mol
Same arrangement of atoms: Ba3SmInS6, Ba3GdInS6, Ba3FeUSe6, Sr3ErRhO6